## Relaxed crystal structure (computed, ±3 kJ/mol per atom)

Ni3OF5
Space group P-1 (No. 2), 18 atoms in the conventional cell
Cell: a = 4.622 Å, b = 5.532 Å, c = 7.654 Å, α = 86.19 °, β = 89.33 °, γ = 88.98 °
Ni ×1 at 0.5000 0.5000 0.0000; neighbours 2 O at 1.98 Å, 4 F at 2.00 Å
Ni ×2 at 0.5101 0.8234 0.6663; neighbours 1 O at 1.92 Å, 5 F at 2.00–2.04 Å
Ni ×2 at 0.9859 0.3411 0.6711; neighbours 1 O at 1.89 Å, 5 F at 2.00–2.03 Å
Ni ×1 at 0.0000 0.0000 0.0000; neighbours 6 F at 1.95–2.00 Å
O ×2 at 0.6945 0.5355 0.7687; neighbours 3 Ni at 1.89–1.98 Å
F ×2 at 0.8042 0.3683 0.4344; neighbours 3 Ni at 2.00 Å
F ×2 at 0.8023 0.0351 0.7677; neighbours 3 Ni at 2.00 Å
F ×2 at 0.8042 0.7025 0.1010; neighbours 3 Ni at 2.00 Å
F ×2 at 0.6998 0.2010 0.1026; neighbours 3 Ni at 1.95–2.01 Å
F ×2 at 0.6979 0.8686 0.4298; neighbours 3 Ni at 2.00–2.04 Å
Volume 97.6 Å³ per formula unit, formation energy -1682 kJ/mol